# Relaxed crystal structure (computed, ±0.7 kcal/mol per atom)

### Ba3BAsO3
Space group P6_3/mmc (No. 194), 16 atoms in the conventional cell
Cell: a = 5.499 Å, c = 13.785 Å
Ba ×4 at 0.6667 0.3333 0.8984; neighbours 3 O at 2.72 Å, 3 As at 3.47 Å
Ba ×2 at 0.0000 0.0000 0.7500; neighbours 6 O at 2.76 Å, 2 As at 3.45 Å
B ×2 at 0.3333 0.6667 0.7500; neighbours 3 O at 1.39 Å
As ×2 at 0.0000 0.0000 0.5000; neighbours 8 Ba at 3.45–3.47 Å
O ×6 at 0.9580 0.4790 0.2500; neighbours 1 B at 1.39 Å, 4 Ba at 2.72–2.76 Å
Volume 180.5 Å³ per formula unit, formation energy -480 kcal/mol
Same arrangement of atoms: Sr3BPO3, Ba3BPO3


# Relaxed crystal structures (±0.05 eV per atom)

### Na6Bi2B4AsO16
Space group C2/c (No. 15), 116 atoms in the conventional cell
Cell: a = 14.379 Å, b = 13.828 Å, c = 10.056 Å, β = 134.10 °
Na ×4 at 0.0000 0.1663 0.7500; neighbours 6 O at 2.32–2.58 Å
Na ×8 at 0.7401 0.8152 0.8340; neighbours 6 O at 2.33–3.05 Å
Na ×8 at 0.3478 0.9337 0.3550; neighbours 7 O at 2.36–3.04 Å
Na ×4 at 0.0000 0.4139 0.2500; neighbours 6 O at 2.33–2.51 Å
Bi ×4 at 0.0000 0.0000 0.0000; neighbours 6 O at 2.07–2.09 Å
Bi ×4 at 0.2500 0.2500 0.5000; neighbours 6 O at 2.21 Å
B ×8 at 0.3215 0.4705 0.5757; neighbours 3 O at 1.36–1.39 Å
B ×8 at 0.9999 0.7798 0.9338; neighbours 3 O at 1.36–1.40 Å
As ×4 at 0.0000 0.6244 0.2500; neighbours 4 O at 1.68 Å
O ×8 at 0.8748 0.6958 0.0798; neighbours 1 As at 1.69 Å, 4 Na at 2.34–2.69 Å
O ×8 at 0.9542 0.5539 0.3325; neighbours 1 As at 1.68 Å, 4 Na at 2.36–2.72 Å
O ×8 at 0.3870 0.5349 0.7224; neighbours 1 B at 1.39 Å, 1 Bi at 2.09 Å, 2 Na at 2.32–2.92 Å
O ×8 at 0.2367 0.4055 0.5423; neighbours 1 B at 1.36 Å, 1 Bi at 2.23 Å, 2 Na at 2.51–3.04 Å
O ×8 at 0.9420 0.8570 0.9444; neighbours 1 B at 1.40 Å, 1 Bi at 2.07 Å, 2 Na at 2.35–2.58 Å
O ×8 at 0.3370 0.4773 0.4545; neighbours 1 B at 1.39 Å, 1 Bi at 2.08 Å, 2 Na at 2.37–3.05 Å
O ×8 at 0.9193 0.7134 0.7961; neighbours 1 B at 1.37 Å, 1 Bi at 2.23 Å, 2 Na at 2.33–2.53 Å
O ×8 at 0.1313 0.7721 0.0626; neighbours 1 B at 1.36 Å, 1 Bi at 2.21 Å, 1 Na at 2.33 Å
Volume 359.0 Å³ per formula unit, formation energy -57.07 eV per formula unit

### Na3BiBAsO7
Space group P2_1/m (No. 11), 26 atoms in the conventional cell
Cell: a = 5.281 Å, b = 7.134 Å, c = 9.486 Å, β = 92.33 °
Na ×2 at 0.7270 0.2500 0.9390; neighbours 6 O at 2.45–2.73 Å
Na ×4 at 0.2558 0.0090 0.7687; neighbours 6 O at 2.29–2.66 Å
Bi ×2 at 0.7328 0.7500 0.6533; neighbours 6 O at 2.15–2.72 Å
B ×2 at 0.7611 0.7500 0.9331; neighbours 3 O at 1.33–1.42 Å
As ×2 at 0.7904 0.2500 0.6044; neighbours 4 O at 1.66–1.70 Å
O ×2 at 0.2418 0.2500 0.9269; neighbours 1 B at 1.33 Å, 4 Na at 2.29–2.73 Å
O ×2 at 0.5346 0.7500 0.8474; neighbours 1 B at 1.42 Å, 1 Bi at 2.15 Å, 3 Na at 2.46–2.50 Å
O ×2 at 0.9800 0.7500 0.8544; neighbours 1 B at 1.40 Å, 1 Bi at 2.27 Å, 3 Na at 2.45–2.51 Å
O ×4 at 0.6770 0.0661 0.6953; neighbours 1 As at 1.69 Å, 1 Bi at 2.31 Å, 2 Na at 2.39–2.66 Å
O ×2 at 0.1056 0.2500 0.6152; neighbours 1 As at 1.66 Å, 2 Na at 2.37 Å, 1 Bi at 2.72 Å
O ×2 at 0.3015 0.7500 0.5693; neighbours 1 As at 1.70 Å, 1 Bi at 2.38 Å, 2 Na at 2.66 Å
Volume 178.6 Å³ per formula unit, formation energy -25.35 eV per formula unit

### C9H29AsBNSi2
Space group Cmc2_1 (No. 36), 172 atoms in the conventional cell
Cell: a = 14.560 Å, b = 10.215 Å, c = 10.686 Å
Si ×8 at 0.3733 0.5865 0.2730; neighbours 3 C at 1.87 Å, 1 As at 2.33 Å
B ×4 at 0.0000 0.3548 0.3513; neighbours 2 H at 1.21 Å, 1 N at 1.62 Å, 1 As at 2.11 Å
As ×4 at 0.0000 0.1523 0.3904; neighbours 1 B at 2.11 Å, 2 Si at 2.33 Å
H ×8 at 0.9307 0.3865 0.2968; neighbours 1 B at 1.21 Å
H ×8 at 0.2075 0.5959 0.3237; neighbours 1 C at 1.09 Å
H ×8 at 0.2742 0.5800 0.4620; neighbours 1 C at 1.09 Å
H ×8 at 0.2647 0.7332 0.3868; neighbours 1 C at 1.09 Å
H ×8 at 0.8906 0.8501 0.3289; neighbours 1 C at 1.09 Å
H ×8 at 0.3074 0.3731 0.2103; neighbours 1 C at 1.09 Å
H ×8 at 0.9252 0.8824 0.1725; neighbours 1 C at 1.09 Å
H ×8 at 0.9157 0.1402 0.0540; neighbours 1 C at 1.09 Å
H ×8 at 0.2954 0.6371 0.0730; neighbours 1 C at 1.09 Å
H ×8 at 0.8584 0.2743 0.1251; neighbours 1 C at 1.09 Å
H ×4 at 0.0000 0.6365 0.5346; neighbours 1 C at 1.09 Å
H ×8 at 0.0611 0.6016 0.3941; neighbours 1 C at 1.09 Å
H ×8 at 0.0819 0.4705 0.6400; neighbours 1 C at 1.09 Å
H ×8 at 0.0839 0.3071 0.5799; neighbours 1 C at 1.09 Å
H ×8 at 0.1430 0.4337 0.4993; neighbours 1 C at 1.09 Å
C ×8 at 0.2703 0.6280 0.3708; neighbours 3 H at 1.09 Å, 1 Si at 1.88 Å
C ×8 at 0.3745 0.4056 0.2444; neighbours 3 H at 1.09 Å, 1 Si at 1.87 Å
C ×8 at 0.8598 0.1679 0.1168; neighbours 3 H at 1.09 Å, 1 Si at 1.87 Å
C ×4 at 0.0000 0.5794 0.4485; neighbours 3 H at 1.09 Å, 1 N at 1.48 Å
C ×8 at 0.0830 0.4104 0.5556; neighbours 3 H at 1.09 Å, 1 N at 1.48 Å
N ×4 at 0.0000 0.4380 0.4799; neighbours 3 C at 1.48 Å, 1 B at 1.62 Å
Volume 397.3 Å³ per formula unit, formation energy -8.38 eV per formula unit

### Li3CrBAsO7
Space group P-1 (No. 2), 26 atoms in the conventional cell
Cell: a = 5.020 Å, b = 6.351 Å, c = 8.416 Å, α = 93.42 °, β = 95.81 °, γ = 93.60 °
Li ×2 at 0.7687 0.2227 0.9173; neighbours 3 O at 1.89–2.04 Å
Li ×2 at 0.3427 0.9645 0.7785; neighbours 4 O at 1.90–2.12 Å
Li ×2 at 0.2869 0.4380 0.7497; neighbours 4 O at 1.93–2.11 Å
Cr ×2 at 0.8071 0.7429 0.6822; neighbours 6 O at 1.94–2.01 Å
B ×2 at 0.7021 0.7418 0.9517; neighbours 3 O at 1.34–1.40 Å
As ×2 at 0.7232 0.2381 0.5746; neighbours 4 O at 1.66–1.69 Å
O ×2 at 0.3763 0.2298 0.9010; neighbours 1 B at 1.34 Å, 3 Li at 1.91–1.96 Å
O ×2 at 0.9612 0.7707 0.9089; neighbours 1 B at 1.39 Å, 1 Li at 1.89 Å, 1 Cr at 1.98 Å
O ×2 at 0.5185 0.6928 0.8158; neighbours 1 B at 1.40 Å, 1 Cr at 1.94 Å, 2 Li at 1.95–2.01 Å
O ×2 at 0.4006 0.2945 0.5362; neighbours 1 As at 1.68 Å, 1 Cr at 2.01 Å, 1 Li at 2.11 Å
O ×2 at 0.1420 0.8331 0.5913; neighbours 1 As at 1.66 Å, 1 Li at 1.90 Å, 1 Cr at 1.98 Å
O ×2 at 0.7259 0.0462 0.7050; neighbours 1 As at 1.69 Å, 1 Cr at 2.00 Å, 2 Li at 2.04–2.12 Å
O ×2 at 0.8997 0.4431 0.6805; neighbours 1 As at 1.68 Å, 1 Li at 1.97 Å, 1 Cr at 1.99 Å
Volume 132.9 Å³ per formula unit, formation energy -29.36 eV per formula unit

### Na3CrBAsO7
Space group P2_1/m (No. 11), 26 atoms in the conventional cell
Cell: a = 5.252 Å, b = 6.604 Å, c = 8.934 Å, β = 91.93 °
Na ×2 at 0.2634 0.2500 0.4276; neighbours 6 O at 2.30–2.90 Å
Na ×4 at 0.7466 0.0011 0.2539; neighbours 7 O at 2.22–2.96 Å
Cr ×2 at 0.2807 0.7500 0.1723; neighbours 6 O at 1.94–2.04 Å
B ×2 at 0.2199 0.7500 0.4351; neighbours 3 O at 1.33–1.40 Å
As ×2 at 0.2156 0.2500 0.0762; neighbours 4 O at 1.66–1.69 Å
O ×2 at 0.8155 0.2500 0.4178; neighbours 1 B at 1.33 Å, 4 Na at 2.22–2.90 Å
O ×2 at 0.4573 0.7500 0.3684; neighbours 1 B at 1.40 Å, 1 Cr at 1.95 Å, 3 Na at 2.30–2.49 Å
O ×2 at 0.0248 0.7500 0.3245; neighbours 1 B at 1.40 Å, 1 Cr at 1.94 Å, 3 Na at 2.28–2.72 Å
O ×2 at 0.8999 0.2500 0.0331; neighbours 1 As at 1.69 Å, 1 Cr at 2.04 Å, 2 Na at 2.71 Å
O ×2 at 0.6257 0.7500 0.0819; neighbours 1 As at 1.66 Å, 1 Cr at 2.01 Å, 2 Na at 2.33 Å
O ×4 at 0.2907 0.0529 0.1882; neighbours 1 As at 1.68 Å, 1 Cr at 2.01 Å, 3 Na at 2.47–2.96 Å
Volume 154.9 Å³ per formula unit, formation energy -28.41 eV per formula unit

### Cs3BAs2
Space group C2/c (No. 15), 24 atoms in the conventional cell
Cell: a = 9.944 Å, b = 9.736 Å, c = 9.975 Å, β = 110.51 °
Cs ×8 at 0.7035 0.5530 0.4828; neighbours 2 B at 3.37–3.57 Å, 6 As at 3.61–4.22 Å, 11 Cs at 3.79–5.96 Å
Cs ×4 at 0.0000 0.3466 0.7500; neighbours 1 B at 3.58 Å, 6 As at 3.74–4.06 Å, 12 Cs at 3.79–5.98 Å
B ×4 at 0.0000 0.7138 0.7500; neighbours 2 As at 1.87 Å, 5 Cs at 3.37–3.58 Å
As ×8 at 0.1231 0.2833 0.1445; neighbours 1 B at 1.87 Å, 9 Cs at 3.61–4.22 Å
Volume 226.1 Å³ per formula unit, formation energy -3.07 eV per formula unit